Crystal structures (computed, ±0.7 kcal/mol per atom)

YVO3
Space group P2_1/c (No. 14), 20 atoms in the conventional cell
Cell: a = 7.501 Å, b = 5.255 Å, c = 5.620 Å, β = 90.05 °
Y ×4 at 0.2498 0.5200 0.5711; neighbours 9 O at 2.24–3.17 Å
V ×2 at 0.5000 0.5000 0.0000; neighbours 6 O at 1.97–2.06 Å
V ×2 at 0.0000 0.0000 0.5000; neighbours 6 O at 1.98–2.05 Å
O ×4 at 0.2498 0.1111 0.4603; neighbours 2 V at 1.98 Å, 3 Y at 2.24–3.17 Å
O ×4 at 0.5554 0.1945 0.1902; neighbours 2 V at 1.97–2.06 Å, 3 Y at 2.27–2.64 Å
O ×4 at 0.0572 0.8148 0.7993; neighbours 2 V at 1.99–2.05 Å, 3 Y at 2.27–2.65 Å
Volume 55.4 Å³ per formula unit, formation energy -384 kcal/mol

---

Y2V2O7
Space group Fd-3m (No. 227), 88 atoms in the conventional cell, origin choice 2
Cell: a = 9.961 Å
Y ×16 at 0.7500 0.0000 0.2500; neighbours 8 O at 2.16–2.44 Å
V ×16 at 0.0000 0.0000 0.0000; neighbours 6 O at 1.93 Å
O ×48 at 0.8750 0.8750 0.0800; neighbours 2 V at 1.93 Å, 2 Y at 2.44 Å
O ×8 at 0.1250 0.6250 0.1250; neighbours 4 Y at 2.16 Å
Volume 123.5 Å³ per formula unit, formation energy -820 kcal/mol
Same arrangement of atoms: Er2Ru2O7, Sm2Zr2O7, Nd2Zr2O7, Y2Mn2O7

---

Y2V3O9
Space group P2_12_12_1 (No. 19), 56 atoms in the conventional cell
Cell: a = 5.197 Å, b = 7.599 Å, c = 15.952 Å
Y ×4 at 0.0089 0.9993 0.0607; neighbours 9 O at 2.21–3.11 Å
Y ×4 at 0.0194 0.9949 0.7357; neighbours 10 O at 2.27–2.94 Å
V ×4 at 0.5107 0.2492 0.4163; neighbours 6 O at 1.80–2.00 Å
V ×4 at 0.5135 0.2595 0.0863; neighbours 6 O at 1.76–2.06 Å
V ×4 at 0.5133 0.2213 0.7522; neighbours 6 O at 1.70–2.21 Å
O ×4 at 0.7087 0.2840 0.5077; neighbours 2 V at 1.80–2.00 Å, 2 Y at 2.45–2.57 Å
O ×4 at 0.6871 0.2744 0.1895; neighbours 2 V at 1.88–1.93 Å, 2 Y at 2.29–2.43 Å
O ×4 at 0.7075 0.3169 0.8473; neighbours 2 V at 1.96–2.00 Å, 2 Y at 2.27–2.37 Å
O ×4 at 0.3119 0.2277 0.3131; neighbours 2 V at 1.91–1.95 Å, 2 Y at 2.27–2.49 Å
O ×4 at 0.2636 0.2260 0.9876; neighbours 2 V at 1.76–2.06 Å, 2 Y at 2.47–2.56 Å
O ×4 at 0.2981 0.1826 0.6545; neighbours 2 V at 1.94 Å, 2 Y at 2.27–2.41 Å
O ×4 at 0.5584 0.0008 0.4144; neighbours 2 V at 1.87–1.90 Å, 2 Y at 2.36–2.88 Å
O ×4 at 0.5976 0.9984 0.0961; neighbours 2 V at 1.99–2.04 Å, 3 Y at 2.21–3.11 Å
O ×4 at 0.5775 0.0027 0.7640; neighbours 2 V at 1.70–2.21 Å, 2 Y at 2.34–2.94 Å
Volume 157.5 Å³ per formula unit, formation energy -977 kcal/mol

---

Y2V10O53
Space group P1 (No. 1), 65 atoms in the conventional cell
Cell: a = 8.666 Å, b = 10.843 Å, c = 11.368 Å, α = 107.35 °, β = 104.06 °, γ = 103.07 °
Y: neighbours 9 to 10 O at 2.18–3.13 Å
V: neighbours 6 O at 1.58–2.61 Å
O: neighbours 0 to 6 V at 1.58–2.61 Å, 0 to 2 O at 1.20–1.46 Å, 0 to 2 Y at 2.18–3.13 Å
Volume 936.2 Å³ per formula unit, formation energy -2086 kcal/mol

---

Y4V6O21
Space group P1 (No. 1), 62 atoms in the conventional cell
Cell: a = 7.074 Å, b = 7.082 Å, c = 17.109 Å, α = 89.84 °, β = 89.57 °, γ = 61.31 °
Y: neighbours 8 O at 2.02–2.84 Å
V: neighbours 6 O at 1.63–2.24 Å
O: neighbours 0 to 2 V at 1.63–2.24 Å, 0 to 3 Y at 2.02–2.84 Å
Volume 375.9 Å³ per formula unit, formation energy -2018 kcal/mol

---

ZnVO2
Space group C2/m (No. 12), 32 atoms in the conventional cell
Cell: a = 16.807 Å, b = 2.889 Å, c = 9.748 Å, β = 116.38 °
V ×4 at 0.4065 0.0000 0.7252; neighbours 4 O at 1.95–1.98 Å
V ×4 at 0.2750 0.5000 0.8798; neighbours 6 O at 1.86–2.13 Å
Zn ×4 at 0.1975 0.0000 0.5354; neighbours 1 O at 1.94 Å
Zn ×4 at 0.3970 0.5000 0.2045; neighbours 4 O at 1.85–2.05 Å
O ×4 at 0.6374 0.5000 0.1877; neighbours 3 V at 1.86–1.98 Å
O ×4 at 0.6726 0.0000 0.9521; neighbours 2 Zn at 2.05 Å, 3 V at 2.07–2.13 Å
O ×4 at 0.4804 0.5000 0.7115; neighbours 1 Zn at 1.85 Å, 2 V at 1.95 Å
O ×4 at 0.2002 0.0000 0.7364; neighbours 2 Zn at 1.94–1.96 Å, 2 V at 2.02 Å
Volume 53.0 Å³ per formula unit, formation energy -165 kcal/mol